## Crystal structures (computed, machine-learned potential, ±0.03 eV per atom)

### La3As2ClO7
Space group P4_2/mnm (No. 136), 52 atoms in the conventional cell
Cell: a = 12.999 Å, c = 5.537 Å
La ×4 at 0.7318 0.7318 0.0000; neighbours 6 O at 2.38–2.46 Å, 2 Cl at 3.32 Å
La ×8 at 0.3631 0.0520 0.5000; neighbours 8 O at 2.35–2.95 Å, 1 Cl at 2.95 Å
As ×8 at 0.9794 0.2101 0.0000; neighbours 3 O at 1.75–1.78 Å
Cl ×4 at 0.1689 0.1689 0.5000; neighbours 4 La at 2.95–3.32 Å
O ×16 at 0.7764 0.5855 0.2628; neighbours 1 As at 1.78 Å, 3 La at 2.46–2.67 Å
O ×8 at 0.7083 0.9136 0.0000; neighbours 1 As at 1.75 Å, 3 La at 2.38–2.95 Å
O ×4 at 0.0000 0.5000 0.2500; neighbours 4 La at 2.35 Å
Volume 233.9 Å³ per formula unit, formation energy -38.25 eV per formula unit

### Eu2O3
Space group C2/m (No. 12), 30 atoms in the conventional cell
Cell: a = 14.054 Å, b = 3.576 Å, c = 8.755 Å, β = 99.99 °
Eu ×4 at 0.8102 0.5000 0.3624; neighbours 7 O at 2.27–2.73 Å
Eu ×4 at 0.8646 0.5000 0.0109; neighbours 7 O at 2.27–2.61 Å
Eu ×4 at 0.5331 0.5000 0.3130; neighbours 7 O at 2.23–3.15 Å
O ×4 at 0.7951 0.0000 0.8748; neighbours 5 Eu at 2.27–3.15 Å
O ×4 at 0.8717 0.0000 0.2153; neighbours 5 Eu at 2.28–2.52 Å
O ×2 at 0.5000 0.0000 0.5000; neighbours 6 Eu at 2.52–2.73 Å
O ×4 at 0.5276 0.0000 0.1569; neighbours 4 Eu at 2.24–2.42 Å
O ×4 at 0.8250 0.0000 0.5279; neighbours 4 Eu at 2.23–2.29 Å
Volume 72.2 Å³ per formula unit, formation energy -17.17 eV per formula unit

### NaLaO2
Space group I4_1/amd (No. 141), 16 atoms in the conventional cell, origin choice 2
Cell: a = 4.795 Å, c = 11.333 Å
Na ×4 at 0.0000 0.2500 0.8750; neighbours 4 O at 2.43 Å
La ×4 at 0.0000 0.2500 0.3750; neighbours 6 O at 2.43–2.46 Å
O ×8 at 0.5000 0.7500 0.0917; neighbours 3 La at 2.43–2.46 Å, 2 Na at 2.43 Å
Volume 65.2 Å³ per formula unit, formation energy -11.73 eV per formula unit
Same arrangement of atoms: LiTmO2, LiScO2